Lowest-energy products of mixtures of solids, 0 K (calculated)

ZnBr2 + CrBr3: no products of lower energy found
AsI3 + FeI2: no products of lower energy found
2 AgI + Pb → 2 Ag + PbI2   -50 ± 10 kJ/mol
18 CuBr2 + 6 W → 17 CuBr + 3 WBr4 + CuW3Br7   -750 ± 80 kJ/mol
FeCl2 + Re: no products of lower energy found
PdF4 + CoF3: no products of lower energy found
3 ReF7 + Ru → 3 ReF6 + RuF3   -341 ± 50 kJ/mol
Sb2Se3 + Bi2Se3: no products of lower energy found

CrTe3 + HgTe: no products of lower energy found

Tb2S3 + Rh: no products of lower energy found

9 CoS + 2 Cu = Co9S8 + Cu2S
Formation energies (eV): CoS -0.8555; Cu 0.0000; Co9S8 -8.8594; Cu2S -0.8332.
ΔE = 1×(-8.8594) + 1×(-0.8332) − 9×(-0.8555) − 2×(0.0000) ≈ -1.99 ± 0.7 eV

SnCl4 + EuCl3: no products of lower energy found
Ga2O3 + Ce2O3 = 2 CeGaO3   -70 ± 16 kJ/mol
SbCl3 + Re: no products of lower energy found
MgCl2 + V: no products of lower energy found
5 Tl2O3 + 6 Ta = 10 Tl + 3 Ta2O5   -4172 ± 60 kJ/mol
NbF5 + Cu: no products of lower energy found
BaS + Hf: no products of lower energy found
RuTe2 + Ir: no products of lower energy found
TcS2 + SnS: no products of lower energy found
Pr2O3 + Cs: no products of lower energy found

NdCl3 + HgCl2: no products of lower energy found

H2S + OsS2: no products of lower energy found

Dy2S3 + Rb ⟶ DyS + RbDyS2
Formation energies (kJ/mol): Dy2S3 -1156; Rb 0; DyS -442; RbDyS2 -831.
ΔE = 1×(-442) + 1×(-831) − 1×(-1156) − 1×(0) = -117 ± 20 kJ/mol

3 RuTe2 + 4 Lu ⟶ 3 Ru + 2 Lu2Te3
Formation energies (kJ/mol): RuTe2 -126.3; Lu 0.0; Ru 0.0; Lu2Te3 -761.1.
ΔE = 3×(0.0) + 2×(-761.1) − 3×(-126.3) − 4×(0.0) ≈ -1143 ± 50 kJ/mol

3 SnS + 2 Pr ⟶ 3 Sn + Pr2S3
Formation energies (kJ/mol): SnS -102.42; Pr 0.00; Sn 0.00; Pr2S3 -1170.70.
ΔE = 3×(0.00) + 1×(-1170.70) − 3×(-102.42) − 2×(0.00) ≈ -863 ± 30 kJ/mol

4 SbCl5 + 5 Th ⟶ 4 Sb + 5 ThCl4
Formation energies (kJ/mol): SbCl5 -468.87; Th 0.00; Sb 0.00; ThCl4 -1201.41.
ΔE = 4×(0.00) + 5×(-1201.41) − 4×(-468.87) − 5×(0.00) ≈ -4132 ± 60 kJ/mol

20 CeSe2 + 3 Ho2Se3 ⟶ 2 Ce10Se19 + Ho6Se11
Formation energies (kJ/mol): CeSe2 -568.76; Ho2Se3 -1037.88; Ce10Se19 -5656.78; Ho6Se11 -3190.01.
ΔE = 2×(-5656.78) + 1×(-3190.01) − 20×(-568.76) − 3×(-1037.88) ≈ -15 ± 120 kJ/mol

LaBr3 + YbBr3: no products of lower energy found

3 Np2Se5 + 10 Lu ⟶ 6 Np + 5 Lu2Se3
Formation energies (kJ/mol): Np2Se5 -950.01; Lu 0.00; Np 0.00; Lu2Se3 -1022.52.
ΔE = 6×(0.00) + 5×(-1022.52) − 3×(-950.01) − 10×(0.00) ≈ -2263 ± 110 kJ/mol

3 MnS + 2 Ac ⟶ 3 Mn + Ac2S3
Formation energies (kJ/mol): MnS -218.6; Ac 0.0; Mn 0.0; Ac2S3 -1199.6.
ΔE = 3×(0.0) + 1×(-1199.6) − 3×(-218.6) − 2×(0.0) ≈ -544 ± 70 kJ/mol